## Crystal structures (computed, machine-learned potential, ±0.05 eV per atom)

### Cs3V4Te2ClO14
Space group Pnnm (No. 58), 48 atoms in the conventional cell
Cell: a = 6.803 Å, b = 23.384 Å, c = 5.489 Å
Cs ×2 at 0.0000 0.0000 0.0000; neighbours 8 O at 3.06–3.34 Å, 2 Cl at 3.40 Å
Cs ×4 at 0.6560 0.2707 0.5000; neighbours 11 O at 3.13–3.80 Å
V ×4 at 0.6331 0.1375 0.0000; neighbours 5 O at 1.61–1.97 Å
V ×4 at 0.5602 0.6155 0.0000; neighbours 4 O at 1.62–1.84 Å
Te ×4 at 0.5697 0.9165 0.5000; neighbours 3 O at 1.86–1.92 Å
Cl ×2 at 0.5000 0.0000 0.0000; neighbours 2 Cs at 3.40 Å
O ×8 at 0.2979 0.3989 0.2515; neighbours 2 V at 1.72–1.96 Å, 1 Cs at 3.06 Å
O ×4 at 0.3460 0.5676 0.0000; neighbours 1 V at 1.84 Å, 1 Te at 1.92 Å, 2 Cs at 3.34 Å
O ×4 at 0.9981 0.8177 0.5000; neighbours 1 V at 1.62 Å, 3 Cs at 3.13 Å
O ×8 at 0.5792 0.8641 0.2452; neighbours 1 Te at 1.86 Å, 1 V at 1.97 Å, 2 Cs at 3.14–3.80 Å
O ×4 at 0.2948 0.7970 0.0000; neighbours 1 V at 1.61 Å, 4 Cs at 3.13–3.79 Å
Volume 436.6 Å³ per formula unit, formation energy -51.70 eV per formula unit

---

### V2O2F3
Space group Cc (No. 9), 28 atoms in the conventional cell
Cell: a = 9.570 Å, b = 5.022 Å, c = 7.129 Å, β = 111.07 °
V ×4 at 0.2044 0.9846 0.8824; neighbours 3 O at 1.85–2.04 Å, 3 F at 1.92–2.01 Å, 1 V at 2.84 Å
V ×4 at 0.2935 0.4861 0.6162; neighbours 3 O at 1.71–2.01 Å, 3 F at 1.91–2.00 Å, 1 V at 2.84 Å
O ×4 at 0.2914 0.6648 0.8535; neighbours 3 V at 1.85–2.01 Å
O ×4 at 0.2131 0.1923 0.6445; neighbours 3 V at 1.71–2.04 Å
F ×4 at 0.1198 0.3140 0.9621; neighbours 2 V at 1.91–2.01 Å
F ×4 at 0.4990 0.3849 0.7491; neighbours 2 V at 1.92 Å
F ×4 at 0.3788 0.8165 0.5421; neighbours 2 V at 1.93–2.00 Å
Volume 79.9 Å³ per formula unit, formation energy -19.69 eV per formula unit

---

### Na2Mn2O3
Space group P4_32_12 (No. 96), 28 atoms in the conventional cell
Cell: a = 6.358 Å, c = 9.398 Å
Na ×8 at 0.5219 0.7406 0.3614; neighbours 4 O at 2.29–2.42 Å
Mn ×8 at 0.7471 0.0415 0.6355; neighbours 4 O at 1.98–2.11 Å
O ×4 at 0.1895 0.1895 0.0000; neighbours 2 Mn at 1.98 Å, 2 Na at 2.29 Å
O ×8 at 0.7443 0.0001 0.8547; neighbours 3 Mn at 2.05–2.11 Å, 3 Na at 2.36–2.42 Å
Volume 95.0 Å³ per formula unit, formation energy -12.72 eV per formula unit

---

### NbNi3P2
Space group Pm (No. 6), 18 atoms in the conventional cell
Cell: a = 5.913 Å, b = 3.551 Å, c = 10.331 Å, β = 90.58 °
Nb ×1 at 0.2994 0.0000 0.2942; neighbours 5 P at 2.50–2.55 Å, 8 Ni at 2.74–3.27 Å, 4 Nb at 3.10–3.55 Å
Nb ×1 at 0.2931 0.0000 0.7069; neighbours 5 P at 2.48–2.54 Å, 10 Ni at 2.68–3.12 Å, 2 Nb at 3.55 Å
Nb ×1 at 0.7974 0.0000 0.2019; neighbours 5 P at 2.50–2.55 Å, 8 Ni at 2.76–3.27 Å, 4 Nb at 3.10–3.55 Å
Ni ×1 at 0.7424 0.5000 0.9963; neighbours 4 P at 2.16–2.36 Å, 6 Ni at 2.56–2.70 Å, 2 Nb at 2.78 Å
Ni ×1 at 0.2463 0.5000 0.4995; neighbours 4 P at 2.22–2.38 Å, 4 Ni at 2.62–2.70 Å, 4 Nb at 2.79 Å
Ni ×1 at 0.6334 0.5000 0.6330; neighbours 4 P at 2.15–2.33 Å, 6 Ni at 2.58–2.70 Å, 2 Nb at 2.80 Å
Ni ×1 at 0.1280 0.5000 0.1161; neighbours 4 P at 2.22–2.40 Å, 4 Ni at 2.52–2.73 Å, 4 Nb at 2.74–2.79 Å
Ni ×1 at 0.1146 0.5000 0.8718; neighbours 4 P at 2.26–2.33 Å, 6 Ni at 2.52–2.72 Å, 2 Nb at 2.68 Å
Ni ×1 at 0.6372 0.5000 0.3833; neighbours 4 P at 2.21–2.45 Å, 4 Ni at 2.58–2.72 Å, 4 Nb at 2.76–2.82 Å
Ni ×1 at 0.3982 0.0000 0.9901; neighbours 5 P at 2.33–2.55 Å, 7 Ni at 2.70–3.06 Å, 3 Nb at 2.98–3.20 Å
Ni ×1 at 0.9040 0.0000 0.5130; neighbours 5 P at 2.31–2.61 Å, 7 Ni at 2.70–3.06 Å, 3 Nb at 3.04–3.27 Å
Ni ×1 at 0.7946 0.0000 0.8017; neighbours 5 P at 2.32–2.57 Å, 8 Ni at 2.66–3.06 Å, 2 Nb at 3.11 Å
P ×1 at 0.9938 0.5000 0.6636; neighbours 7 Ni at 2.15–2.57 Å, 2 Nb at 2.54 Å
P ×1 at 0.4968 0.5000 0.1589; neighbours 5 Ni at 2.22–2.55 Å, 4 Nb at 2.55 Å
P ×1 at 0.5029 0.5000 0.8374; neighbours 7 Ni at 2.16–2.51 Å, 2 Nb at 2.54 Å
P ×1 at 0.0003 0.5000 0.3361; neighbours 5 Ni at 2.21–2.61 Å, 4 Nb at 2.55 Å
P ×1 at 0.0045 0.0000 0.9925; neighbours 8 Ni at 2.27–2.36 Å, 1 Nb at 2.50 Å
P ×1 at 0.5133 0.0000 0.5038; neighbours 7 Ni at 2.29–2.38 Å, 2 Nb at 2.48–2.50 Å
Volume 72.3 Å³ per formula unit, formation energy -4.28 eV per formula unit

## Crystal structure (±0.05 eV/atom)

Li3BH6
Space group P1 (No. 1), 20 atoms in the conventional cell
Cell: a = 4.701 Å, b = 6.206 Å, c = 6.697 Å, α = 99.87 °, β = 94.00 °, γ = 105.35 °
Li ×1 at 0.3966 0.1494 0.3174; neighbours 3 H at 1.91–2.01 Å, 2 B at 2.28–2.38 Å
Li ×1 at 0.2662 0.3937 0.9380; neighbours 7 H at 1.77–2.32 Å, 2 B at 2.39–2.48 Å
Li ×1 at 0.8954 0.2877 0.5508; neighbours 2 H at 1.97–2.08 Å, 2 B at 2.41–2.52 Å
Li ×1 at 0.3595 0.0470 0.6627; neighbours 6 H at 1.84–2.37 Å, 2 B at 2.27–2.44 Å
Li ×1 at 0.7206 0.6972 0.8897; neighbours 6 H at 1.82–2.25 Å, 2 B at 2.30–2.40 Å
Li ×1 at 0.5693 0.6725 0.3839; neighbours 5 H at 1.82–2.33 Å, 1 B at 2.42 Å
B ×1 at 0.1524 0.9918 0.9798; neighbours 4 H at 1.21 Å, 4 Li at 2.30–2.48 Å
B ×1 at 0.4310 0.4079 0.6100; neighbours 2 H at 1.25–1.27 Å, 7 Li at 2.27–2.52 Å
H ×1 at 0.9515 0.0672 0.9252; neighbours 1 B at 1.22 Å, 2 Li at 2.15–2.23 Å
H ×1 at 0.0946 0.9108 0.1298; neighbours 1 B at 1.21 Å, 2 Li at 1.95–2.25 Å
H ×1 at 0.1727 0.8389 0.8454; neighbours 1 B at 1.22 Å, 2 Li at 2.01–2.14 Å
H ×1 at 0.0443 0.7905 0.4182; neighbours 2 Li at 2.14–2.22 Å
H ×1 at 0.3903 0.1397 0.0148; neighbours 1 B at 1.22 Å, 3 Li at 1.95–2.31 Å
H ×1 at 0.0199 0.4021 0.1952; neighbours 1 Li at 2.14 Å
H ×1 at 0.0001 0.7081 0.4893; neighbours 2 Li at 2.04–2.37 Å
H ×1 at 0.6025 0.3717 0.7483; neighbours 1 B at 1.27 Å, 4 Li at 1.99–2.11 Å
H ×1 at 0.8952 0.4330 0.1411; neighbours 1 Li at 2.32 Å
H ×1 at 0.6001 0.9881 0.4667; neighbours 4 Li at 1.84–1.97 Å
H ×1 at 0.5451 0.6088 0.1068; neighbours 3 Li at 1.77–1.82 Å
H ×1 at 0.3924 0.5940 0.6870; neighbours 1 B at 1.25 Å, 3 Li at 1.88–2.33 Å
Volume 92.1 Å³ per formula unit, formation energy −0.165 eV/atom